Crystal structure (computed, machine-learned potential, ±0.7 kcal/mol per atom)

Na2CuLaCl6
Space group Fm-3m (No. 225), 40 atoms in the conventional cell
Cell: a = 10.453 Å
Na ×8
La ×4; neighbours 6 Cl at 2.73 Å
Cu ×4; neighbours 6 Cl at 2.50 Å
Cl ×24; neighbours 1 Cu at 2.50 Å, 1 La at 2.73 Å
Volume 285.5 Å³ per formula unit, formation energy -426 kcal/mol

Crystal structure (±3 kJ/mol per atom)

### CuLaNb2ClO7
Space group Pmm2 (No. 25), 12 atoms in the conventional cell
Cell: a = 3.877 Å, b = 11.654 Å, c = 3.875 Å
La ×1 at 0.5000 0.5000 0.9827
Nb ×2 at 0.0000 0.6910 0.4832
Cu ×1 at 0.0000 0.0000 0.5713
Cl ×1 at 0.5000 0.0000 0.9246
O ×2 at 0.0000 0.6546 0.9856
O ×2 at 0.5000 0.6544 0.4852
O ×1 at 0.0000 0.5000 0.4882
O ×2 at 0.0000 0.8429 0.4946
Volume 175.1 Å³ per formula unit, formation energy -3089 kJ/mol